# Crystal structures (computed, ±0.05 eV/atom)

Ce9B3C6Br5
Space group Pmmn (No. 59), 46 atoms in the conventional cell, origin choice 2
Cell: a = 3.781 Å, b = 32.671 Å, c = 7.756 Å
Ce ×4 at 0.7500 0.5957 0.5822; neighbours 2 B at 2.64 Å, 4 C at 2.70–2.72 Å, 3 Br at 3.08–3.23 Å
Ce ×2 at 0.2500 0.7500 0.0451; neighbours 2 B at 2.60 Å, 4 C at 2.74 Å, 4 Br at 3.21–3.64 Å
Ce ×4 at 0.2500 0.8052 0.4496; neighbours 3 C at 2.40–2.61 Å, 2 B at 2.94 Å, 3 Br at 3.20–3.30 Å
Ce ×4 at 0.2500 0.0087 0.6976; neighbours 3 C at 2.44–2.56 Å, 2 B at 3.01 Å, 3 Br at 3.19 Å
Ce ×4 at 0.7500 0.8665 0.1454; neighbours 3 C at 2.45–2.54 Å, 2 B at 3.06 Å, 3 Br at 3.20–3.26 Å
B ×2 at 0.2500 0.2500 0.7246; neighbours 2 C at 1.48 Å, 6 Ce at 2.60–2.94 Å
B ×4 at 0.7500 0.0793 0.6451; neighbours 2 C at 1.48 Å, 6 Ce at 2.64–3.06 Å
C ×4 at 0.7500 0.7937 0.2234; neighbours 1 B at 1.48 Å, 5 Ce at 2.45–2.74 Å
C ×4 at 0.2500 0.5431 0.4710; neighbours 1 B at 1.49 Å, 5 Ce at 2.44–2.70 Å
C ×4 at 0.7500 0.1246 0.6393; neighbours 1 B at 1.48 Å, 5 Ce at 2.40–2.72 Å
Br ×4 at 0.7500 0.5483 0.9255; neighbours 5 Ce at 3.08–3.26 Å
Br ×4 at 0.2500 0.6521 0.8213; neighbours 6 Ce at 3.20–3.64 Å
Br ×2 at 0.2500 0.2500 0.2898; neighbours 6 Ce at 3.21–3.30 Å
Volume 479.0 Å³ per formula unit, formation energy -1.072 eV/atom

Li4Cr3FeO8
Space group P-1 (No. 2), 32 atoms in the conventional cell
Cell: a = 5.060 Å, b = 7.678 Å, c = 7.678 Å, α = 81.79 °, β = 83.78 °, γ = 71.03 °
Li ×2 at 0.4994 0.8755 0.8751; neighbours 6 O at 2.10–2.13 Å
Li ×2 at 0.5005 0.6256 0.6231; neighbours 6 O at 2.09–2.14 Å
Li ×2 at 0.4992 0.7508 0.2495; neighbours 6 O at 2.10–2.14 Å
Li ×1 at 0.5000 0.5000 0.0000; neighbours 6 O at 2.12 Å
Li ×1 at 0.5000 0.0000 0.5000; neighbours 6 O at 2.10–2.13 Å
Cr ×2 at 0.0001 0.6880 0.4370; neighbours 6 O at 1.99 Å
Cr ×2 at 0.0003 0.8131 0.0624; neighbours 6 O at 1.99 Å
Cr ×2 at 0.0003 0.9379 0.6872; neighbours 6 O at 1.99 Å
Fe ×2 at 0.0000 0.5628 0.8118; neighbours 6 O at 2.01 Å
O ×2 at 0.2288 0.7258 0.8449; neighbours 2 Cr at 1.99 Å, 1 Fe at 2.02 Å, 3 Li at 2.10–2.14 Å
O ×2 at 0.7719 0.7792 0.6527; neighbours 2 Cr at 1.99 Å, 1 Fe at 2.02 Å, 3 Li at 2.10–2.13 Å
O ×2 at 0.2253 0.8489 0.4698; neighbours 3 Cr at 1.99 Å, 3 Li at 2.12 Å
O ×2 at 0.7713 0.3991 0.7803; neighbours 2 Cr at 1.99 Å, 1 Fe at 2.02 Å, 3 Li at 2.10–2.14 Å
O ×2 at 0.2282 0.4729 0.5916; neighbours 2 Cr at 1.99 Å, 1 Fe at 2.01 Å, 3 Li at 2.09–2.14 Å
O ×2 at 0.2253 0.0989 0.7201; neighbours 3 Cr at 1.99 Å, 3 Li at 2.12 Å
O ×2 at 0.7695 0.6548 0.0309; neighbours 1 Cr at 1.99 Å, 2 Fe at 2.02 Å, 3 Li at 2.11–2.13 Å
O ×2 at 0.2251 0.9743 0.0951; neighbours 3 Cr at 1.99 Å, 3 Li at 2.12 Å
Volume 139.3 Å³ per formula unit, formation energy -2.298 eV/atom

Mg2LaCe
Space group Fm-3m (No. 225), 16 atoms in the conventional cell
Cell: a = 7.842 Å
La ×4 at 0.5000 0.5000 0.0000; neighbours 8 Mg at 3.40 Å, 6 Ce at 3.92 Å
Ce ×4 at 0.0000 0.0000 0.5000; neighbours 8 Mg at 3.40 Å, 6 La at 3.92 Å
Mg ×8 at 0.7500 0.7500 0.2500; neighbours 4 Ce at 3.40 Å, 4 La at 3.40 Å
Volume 120.5 Å³ per formula unit, formation energy -0.113 eV/atom
Same arrangement of atoms: HoAu2Cd, Mg2LaNd, LuAgHg2, CaPrHg2

Mg41Sm5
Space group I4/m (No. 87), 92 atoms in the conventional cell
Cell: a = 14.702 Å, c = 10.277 Å
Sm ×2 at 0.0000 0.0000 0.0000; neighbours 20 Mg at 3.77–4.01 Å
Sm ×8 at 0.9292 0.7350 0.5000; neighbours 18 Mg at 3.41–4.15 Å
Mg ×2 at 0.0000 0.0000 0.5000; neighbours 8 Mg at 3.00 Å, 4 Sm at 4.03 Å
Mg ×8 at 0.7500 0.7500 0.7500; neighbours 10 Mg at 2.93–3.20 Å, 2 Sm at 3.69 Å
Mg ×8 at 0.9025 0.4916 0.5000; neighbours 9 Mg at 2.88–3.25 Å, 2 Sm at 3.60–4.15 Å
Mg ×8 at 0.7252 0.6231 0.5000; neighbours 10 Mg at 3.11–3.46 Å, 2 Sm at 3.42–3.77 Å
Mg ×8 at 0.2152 0.3397 0.0000; neighbours 10 Mg at 2.93–3.19 Å, 2 Sm at 3.41–3.50 Å
Mg ×16 at 0.0609 0.2286 0.1501; neighbours 10 Mg at 2.98–3.26 Å, 2 Sm at 3.64–3.80 Å
Mg ×16 at 0.3618 0.4220 0.1831; neighbours 8 Mg at 2.98–3.43 Å, 3 Sm at 3.43–4.01 Å
Mg ×16 at 0.8678 0.5764 0.7588; neighbours 10 Mg at 2.98–3.46 Å, 2 Sm at 3.62–3.65 Å
Volume 1110.8 Å³ per formula unit, formation energy -0.050 eV/atom

# Crystal structures (±0.07 eV per atom)

### UNi2Al3
Space group P6/mmm (No. 191), 6 atoms in the conventional cell
Cell: a = 5.190 Å, c = 4.007 Å
U ×1 at 0.0000 0.0000 0.0000; neighbours 6 Ni at 3.00 Å, 12 Al at 3.28 Å, 2 U at 4.01 Å
Al ×3 at 0.5000 0.5000 0.5000; neighbours 4 Ni at 2.50 Å, 4 Al at 2.60 Å, 4 U at 3.28 Å
Ni ×2 at 0.6667 0.3333 0.0000; neighbours 6 Al at 2.50 Å, 3 Ni at 3.00 Å, 3 U at 3.00 Å
Volume 93.5 Å³ per formula unit, formation energy -3.11 eV per formula unit

---

### Ni3Mo3N
Space group Fd-3m (No. 227), 112 atoms in the conventional cell, origin choice 2
Cell: a = 10.955 Å
Ni ×32 at 0.7088 0.0412 0.5412; neighbours 6 Ni at 2.37–2.60 Å, 6 Mo at 2.60–2.69 Å
Ni ×16 at 0.2500 0.7500 0.5000; neighbours 6 Ni at 2.37 Å, 6 Mo at 2.72 Å
Mo ×48 at 0.0762 0.8750 0.3750; neighbours 2 N at 2.11 Å, 6 Ni at 2.60–2.72 Å, 4 Mo at 2.84 Å
N ×16 at 0.2500 0.0000 0.7500; neighbours 6 Mo at 2.11 Å
Volume 82.2 Å³ per formula unit, formation energy -1.42 eV per formula unit

---

### CsVSO6
Space group P2_1/c (No. 14), 72 atoms in the conventional cell
Cell: a = 8.680 Å, b = 14.329 Å, c = 9.343 Å, β = 98.82 °
Cs ×4 at 0.2664 0.5991 0.9101; neighbours 12 O at 2.98–3.99 Å
Cs ×4 at 0.1759 0.5568 0.3642; neighbours 12 O at 3.00–3.80 Å
V ×4 at 0.4259 0.2230 0.9206; neighbours 6 O at 1.59–2.33 Å
V ×4 at 0.7710 0.8287 0.3762; neighbours 6 O at 1.60–2.34 Å
S ×4 at 0.3837 0.3976 0.6979; neighbours 4 O at 1.44–1.52 Å
S ×4 at 0.0163 0.2814 0.3575; neighbours 4 O at 1.44–1.52 Å
O ×4 at 0.4538 0.1221 0.0626; neighbours 1 S at 1.51 Å, 1 V at 1.95 Å, 2 Cs at 3.32–3.80 Å
O ×4 at 0.4973 0.5612 0.1965; neighbours 1 S at 1.44 Å, 3 Cs at 3.13–3.40 Å
O ×4 at 0.6613 0.6976 0.2504; neighbours 1 S at 1.52 Å, 2 V at 2.01–2.34 Å
O ×4 at 0.3992 0.7218 0.6104; neighbours 1 V at 1.59 Å, 3 Cs at 3.28–3.64 Å
O ×4 at 0.5807 0.6875 0.9573; neighbours 2 V at 1.72–1.93 Å, 1 Cs at 2.98 Å
O ×4 at 0.0532 0.2748 0.2044; neighbours 1 S at 1.52 Å, 1 V at 1.96 Å, 2 Cs at 3.35–3.71 Å
O ×4 at 0.2443 0.4526 0.6624; neighbours 1 S at 1.44 Å, 3 Cs at 3.11–3.62 Å
O ×4 at 0.8319 0.7667 0.0410; neighbours 1 S at 1.52 Å, 2 V at 2.07–2.33 Å
O ×4 at 0.9609 0.3746 0.3795; neighbours 1 S at 1.44 Å, 3 Cs at 3.00–3.22 Å
O ×4 at 0.3205 0.3699 0.2858; neighbours 2 V at 1.70–1.96 Å, 1 Cs at 3.09 Å
O ×4 at 0.8480 0.5795 0.9531; neighbours 1 V at 1.60 Å, 3 Cs at 3.09–3.73 Å
O ×4 at 0.9094 0.2928 0.8754; neighbours 1 S at 1.44 Å, 3 Cs at 3.11–3.99 Å
Volume 143.5 Å³ per formula unit, formation energy -18.96 eV per formula unit